## Relaxed crystal structures (computed, ±1.5 kcal/mol per atom)

### Tb2Ir3Ge5
Space group Ibam (No. 72), 40 atoms in the conventional cell
Cell: a = 10.159 Å, b = 11.665 Å, c = 5.949 Å
Tb ×8 at 0.7738 0.3659 0.0000; neighbours 10 Ge at 2.94–3.32 Å, 7 Ir at 3.09–3.52 Å, 4 Tb at 4.05–4.32 Å
Ge ×4 at 0.0000 0.5000 0.2500; neighbours 4 Ir at 2.50 Å, 4 Tb at 3.15 Å
Ge ×8 at 0.0000 0.7763 0.7500; neighbours 3 Ir at 2.44–2.61 Å, 2 Ge at 2.66 Å, 4 Tb at 3.20–3.32 Å
Ge ×8 at 0.3383 0.5980 0.5000; neighbours 3 Ir at 2.36–2.49 Å, 2 Ge at 2.66 Å, 4 Tb at 2.94–3.21 Å
Ir ×4 at 0.5000 0.5000 0.2500; neighbours 6 Ge at 2.49–2.61 Å, 2 Ir at 2.97 Å, 4 Tb at 3.52 Å
Ir ×8 at 0.1118 0.6418 0.5000; neighbours 5 Ge at 2.36–2.50 Å, 5 Tb at 3.09–3.43 Å
Volume 176.2 Å³ per formula unit, formation energy −179 kcal/mol

### Tb3Ir4Ge13
Space group Pm-3n (No. 223), 40 atoms in the conventional cell
Cell: a = 8.928 Å
Tb ×6 at 0.5000 0.0000 0.2500; neighbours 12 Ge at 3.10–3.21 Å, 4 Ir at 3.16 Å, 2 Tb at 4.46 Å
Ge ×2 at 0.0000 0.0000 0.0000
Ge ×24 at 0.3073 0.8549 0.0000; neighbours 2 Ir at 2.47 Å, 1 Ge at 2.59 Å, 3 Tb at 3.10–3.21 Å
Ir ×8 at 0.2500 0.7500 0.2500; neighbours 6 Ge at 2.47 Å, 3 Tb at 3.16 Å
Volume 355.9 Å³ per formula unit, formation energy −255 kcal/mol

### ThIr2Ge2
Space group P4/nmm (No. 129), 10 atoms in the conventional cell, origin choice 2
Cell: a = 4.226 Å, c = 10.066 Å
Th ×2 at 0.2500 0.2500 0.2538; neighbours 9 Ir at 3.22–3.76 Å, 9 Ge at 3.23–3.89 Å, 4 Th at 4.23 Å
Ge ×2 at 0.2500 0.7500 0.5000; neighbours 4 Ir at 2.47 Å, 4 Th at 3.26 Å
Ge ×2 at 0.2500 0.2500 0.8670; neighbours 5 Ir at 2.42–2.50 Å, 5 Th at 3.23–3.89 Å
Ir ×2 at 0.2500 0.7500 0.0000; neighbours 4 Ge at 2.50 Å, 4 Ir at 2.99 Å, 4 Th at 3.32 Å
Ir ×2 at 0.2500 0.2500 0.6269; neighbours 5 Ge at 2.42–2.47 Å, 5 Th at 3.22–3.76 Å
Volume 89.9 Å³ per formula unit, formation energy −100 kcal/mol

### TiIrGe
Space group Ima2 (No. 46), 36 atoms in the conventional cell
Cell: a = 7.436 Å, b = 11.096 Å, c = 6.517 Å
Ti ×4 at 0.2500 0.8057 0.7048; neighbours 5 Ge at 2.67–2.99 Å, 6 Ir at 2.75–2.86 Å, 6 Ti at 3.27–3.75 Å
Ti ×4 at 0.2500 0.2332 0.7465; neighbours 6 Ge at 2.62–2.94 Å, 6 Ir at 2.86–3.52 Å, 6 Ti at 3.13–3.75 Å
Ti ×4 at 0.2500 0.0020 0.0795; neighbours 5 Ge at 2.66–2.78 Å, 6 Ir at 2.79–3.22 Å, 6 Ti at 3.13–3.72 Å
Ge ×8 at 0.4943 0.8326 0.0024; neighbours 3 Ir at 2.48–2.50 Å, 6 Ti at 2.63–2.72 Å
Ge ×4 at 0.2500 0.0470 0.4995; neighbours 6 Ir at 2.52–2.54 Å, 4 Ti at 2.62–2.99 Å
Ir ×8 at 0.4510 0.6227 0.8724; neighbours 4 Ge at 2.48–2.54 Å, 6 Ti at 2.75–3.52 Å, 3 Ir at 2.82–2.99 Å
Ir ×4 at 0.5000 0.0000 0.7502; neighbours 4 Ge at 2.48–2.53 Å, 2 Ir at 2.84 Å, 6 Ti at 2.84–3.19 Å
Volume 44.8 Å³ per formula unit, formation energy −51 kcal/mol

### TmIrGe
Space group Pnma (No. 62), 12 atoms in the conventional cell
Cell: a = 6.729 Å, b = 4.210 Å, c = 7.545 Å
Tm ×4 at 0.5094 0.7500 0.3103; neighbours 6 Ge at 2.91–3.53 Å, 6 Ir at 3.00–3.21 Å, 6 Tm at 3.49–4.21 Å
Ge ×4 at 0.7895 0.7500 0.6142; neighbours 4 Ir at 2.52–2.58 Å, 6 Tm at 2.91–3.53 Å
Ir ×4 at 0.1604 0.7500 0.5631; neighbours 4 Ge at 2.52–2.58 Å, 6 Tm at 3.00–3.21 Å, 2 Ir at 3.16 Å
Volume 53.4 Å³ per formula unit, formation energy −70 kcal/mol

### UIrGe2
Space group Immm (No. 71), 32 atoms in the conventional cell
Cell: a = 4.278 Å, b = 8.695 Å, c = 16.063 Å
U ×4 at 0.5000 0.2402 0.0000; neighbours 4 Ir at 3.18 Å, 10 Ge at 3.22–3.34 Å, 6 U at 3.89–4.52 Å
U ×4 at 0.5000 0.0000 0.7954; neighbours 9 Ge at 2.95–3.53 Å, 6 Ir at 3.19–3.23 Å, 4 U at 3.89–4.28 Å
Ge ×4 at 0.0000 0.5000 0.9246; neighbours 1 Ge at 2.42 Å, 2 Ir at 2.45 Å, 5 U at 3.34–3.53 Å
Ge ×4 at 0.0000 0.0000 0.9248; neighbours 1 Ge at 2.42 Å, 2 Ir at 2.46 Å, 6 U at 2.98–3.22 Å
Ge ×8 at 0.0000 0.1531 0.6997; neighbours 3 Ir at 2.45–2.61 Å, 1 Ge at 2.66 Å, 4 U at 2.95–3.34 Å
Ir ×8 at 0.0000 0.2509 0.8534; neighbours 5 Ge at 2.45–2.61 Å, 5 U at 3.18–3.23 Å
Volume 74.7 Å³ per formula unit, formation energy −58 kcal/mol

### UIr2Ge2
Space group I4/mmm (No. 139), 10 atoms in the conventional cell
Cell: a = 4.094 Å, c = 10.311 Å
U ×2 at 0.5000 0.5000 0.5000; neighbours 10 Ge at 3.14–3.93 Å, 8 Ir at 3.29 Å, 4 U at 4.09 Å
Ge ×4 at 0.0000 0.0000 0.6187; neighbours 1 Ge at 2.45 Å, 4 Ir at 2.45 Å, 5 U at 3.14–3.93 Å
Ir ×4 at 0.0000 0.5000 0.7500; neighbours 4 Ge at 2.45 Å, 4 Ir at 2.89 Å, 4 U at 3.29 Å
Volume 86.4 Å³ per formula unit, formation energy −69 kcal/mol

### Y2Ir3Ge5
Space group Ibam (No. 72), 40 atoms in the conventional cell
Cell: a = 10.161 Å, b = 11.631 Å, c = 5.957 Å
Y ×8 at 0.2739 0.8659 0.0000; neighbours 10 Ge at 2.93–3.33 Å, 7 Ir at 3.08–3.52 Å, 4 Y at 4.05–4.31 Å
Ge ×8 at 0.8381 0.0980 0.5000; neighbours 3 Ir at 2.35–2.49 Å, 2 Ge at 2.66 Å, 4 Y at 2.93–3.22 Å
Ge ×8 at 0.0000 0.7759 0.2500; neighbours 3 Ir at 2.44–2.61 Å, 2 Ge at 2.66 Å, 4 Y at 3.20–3.33 Å
Ge ×4 at 0.5000 0.0000 0.7500; neighbours 4 Ir at 2.49 Å, 4 Y at 3.15 Å
Ir ×8 at 0.1119 0.6416 0.0000; neighbours 5 Ge at 2.35–2.49 Å, 5 Y at 3.08–3.44 Å
Ir ×4 at 0.0000 0.0000 0.7500; neighbours 6 Ge at 2.49–2.61 Å, 2 Ir at 2.98 Å, 4 Y at 3.52 Å
Volume 176.0 Å³ per formula unit, formation energy −176 kcal/mol